Lowest-energy products of mixtures of solids, 0 K (calculated)

CuCl2 + YbCl3: no products of lower energy found
HoCl3 + PCl5: no products of lower energy found
PbTe + BeTe: no products of lower energy found
6 HI + 2 Ac = 3 H2 + 2 AcI3   -13.29 ± 0.7 eV
TbCl3 + VCl5: no products of lower energy found
BiI3 + Pr = Bi + PrI3   -4.58 ± 0.1 eV
MnTe + 2 Rb = Mn + Rb2Te   -2.34 ± 0.15 eV
SnF2 + CeF3: no products of lower energy found
SnI4 + AcI3: no products of lower energy found
3 CuBr2 + 2 Gd = 3 Cu + 2 GdBr3   -12.94 ± 0.2 eV

SnF4 + ZnF2 -> ZnSnF6   −15 ± 1.3 kcal/mol
PdCl2 + PmCl3: no products of lower energy found
PmI3 + PdI2: no products of lower energy found

CaI2 + Ga: no products of lower energy found
Sc2Se3 + TiSe2: no products of lower energy found
IrSe2 + Ru = Ir + RuSe2   -51 ± 15 kJ/mol
CuCl2 + LaCl3: no products of lower energy found
CeTe2 + Pu = CeTe + PuTe   -161 ± 15 kJ/mol
3 PdSe2 + 4 Nd = 3 Pd + 2 Nd2Se3   -1845 ± 50 kJ/mol